# Relaxed crystal structures (calculated, ±3 kJ/mol per atom)

Bi2N3Cl9
Space group P6_3mc (No. 186), 28 atoms in the conventional cell
Cell: a = 7.158 Å, c = 18.055 Å
Bi ×2 at 0.6667 0.3333 0.8614; neighbours 6 Cl at 2.42–2.90 Å
Bi ×2 at 0.3333 0.6667 0.1525; neighbours 6 Cl at 2.39–2.55 Å
N ×2 at 0.0000 0.0000 0.7529
N ×2 at 0.3333 0.6667 0.9004
N ×2 at 0.6667 0.3333 0.0857
Cl ×6 at 0.5091 0.0182 0.7429; neighbours 2 Bi at 2.55–2.90 Å
Cl ×6 at 0.8414 0.6827 0.9218; neighbours 1 Bi at 2.42 Å
Cl ×6 at 0.1678 0.3356 0.0842; neighbours 1 Bi at 2.39 Å
Volume 400.6 Å³ per formula unit, formation energy 851 kJ/mol

NaBi3Cl2O4
Space group Amm2 (No. 38), 20 atoms in the conventional cell
Cell: a = 5.451 Å, b = 5.459 Å, c = 12.020 Å
Na ×2 at 0.0000 0.5000 0.1453; neighbours 4 O at 2.36 Å, 4 Cl at 3.20–3.25 Å
Bi ×2 at 0.5000 0.0000 0.1558; neighbours 4 O at 2.20 Å, 4 Cl at 3.27–3.32 Å
Bi ×2 at 0.5000 0.5000 0.3428; neighbours 4 O at 2.22 Å, 4 Cl at 3.30–3.36 Å
Bi ×2 at 0.0000 0.0000 0.3434; neighbours 4 O at 2.22 Å, 4 Cl at 3.30–3.35 Å
Cl ×2 at 0.5000 0.5000 0.0061; neighbours 2 Na at 3.20 Å, 6 Bi at 3.27–3.36 Å
Cl ×2 at 0.0000 0.5000 0.4982; neighbours 2 Na at 3.25 Å, 6 Bi at 3.30–3.32 Å
O ×8 at 0.7430 0.2423 0.2521; neighbours 3 Bi at 2.20–2.22 Å, 1 Na at 2.36 Å
Volume 178.8 Å³ per formula unit, formation energy -1386 kJ/mol

Bi4NbClO8
Space group Pbcn (No. 60), 56 atoms in the conventional cell
Cell: a = 5.457 Å, b = 5.510 Å, c = 28.495 Å
Nb ×4 at 0.5000 0.4980 0.7500; neighbours 6 O at 1.85–2.12 Å
Bi ×8 at 0.9902 0.9902 0.0671; neighbours 4 O at 2.19–2.30 Å, 2 Cl at 3.29–3.31 Å
Bi ×8 at 0.9779 0.5618 0.8430; neighbours 7 O at 2.19–2.80 Å
Cl ×4 at 0.0000 0.5000 0.5000; neighbours 4 Bi at 3.29–3.31 Å
O ×8 at 0.7461 0.7918 0.2360; neighbours 2 Nb at 1.85–2.12 Å, 1 Bi at 2.80 Å
O ×8 at 0.9096 0.0638 0.3166; neighbours 1 Nb at 1.99 Å, 2 Bi at 2.23–2.35 Å
O ×8 at 0.2506 0.7570 0.1043; neighbours 4 Bi at 2.19–2.63 Å
O ×8 at 0.7435 0.7439 0.1055; neighbours 4 Bi at 2.19–2.70 Å
Volume 214.2 Å³ per formula unit, formation energy -2276 kJ/mol

Pb2Bi3Nb2ClO11
Space group Pmm2 (No. 25), 19 atoms in the conventional cell
Cell: a = 3.863 Å, b = 19.208 Å, c = 3.934 Å
Nb ×2 at 0.5000 0.3789 0.5161; neighbours 6 O at 1.77–2.35 Å
Bi ×1 at 0.0000 0.5000 0.1291; neighbours 8 O at 2.25–2.84 Å
Bi ×2 at 0.5000 0.0991 0.5029; neighbours 4 O at 2.22–2.24 Å, 4 Cl at 3.35 Å
Pb ×2 at 0.0000 0.2266 0.0050; neighbours 8 O at 2.38–3.01 Å
Cl ×1 at 0.0000 0.0000 0.0025; neighbours 8 Bi at 3.35 Å
O ×2 at 0.5000 0.2870 0.4965; neighbours 1 Nb at 1.77 Å, 4 Pb at 2.97–3.01 Å
O ×2 at 0.5000 0.1544 0.0027; neighbours 2 Bi at 2.23 Å, 2 Pb at 2.38 Å
O ×2 at 0.0000 0.1560 0.5024; neighbours 2 Bi at 2.22 Å, 2 Pb at 2.38–2.40 Å
O ×2 at 0.5000 0.3958 0.9845; neighbours 2 Nb at 1.87–2.12 Å, 2 Bi at 2.84 Å
O ×2 at 0.0000 0.4041 0.4579; neighbours 2 Nb at 2.00 Å, 1 Bi at 2.25 Å
O ×1 at 0.5000 0.5000 0.4322; neighbours 2 Bi at 2.27 Å, 2 Nb at 2.35 Å
Volume 291.9 Å³ per formula unit, formation energy -3424 kJ/mol

NdBi2ClO4
Space group P4/mmm (No. 123), 8 atoms in the conventional cell
Cell: a = 3.889 Å, c = 8.902 Å
Nd ×1 at 0.5000 0.5000 0.0000; neighbours 8 O at 2.43 Å
Bi ×2 at 0.0000 0.0000 0.7151; neighbours 4 O at 2.23 Å, 4 Cl at 3.35 Å
Cl ×1 at 0.5000 0.5000 0.5000; neighbours 8 Bi at 3.35 Å
O ×4 at 0.5000 0.0000 0.8372; neighbours 2 Bi at 2.23 Å, 2 Nd at 2.43 Å
Volume 134.7 Å³ per formula unit, formation energy -1657 kJ/mol
Same arrangement of atoms: PrBi2ClO4, YBi2ClO4, TbBi2BrO4, ErBi2BrO4

Bi3ClO4
Space group P4/mmm (No. 123), 8 atoms in the conventional cell
Cell: a = 3.887 Å, c = 8.954 Å
Bi ×2 at 0.5000 0.5000 0.7129; neighbours 4 O at 2.23 Å, 4 Cl at 3.34 Å
Bi ×1 at 0.0000 0.0000 0.0000; neighbours 8 O at 2.45 Å
Cl ×1 at 0.0000 0.0000 0.5000; neighbours 8 Bi at 3.34 Å
O ×4 at 0.5000 0.0000 0.1658; neighbours 4 Bi at 2.23–2.45 Å
Volume 135.3 Å³ per formula unit, formation energy -955 kJ/mol
Same arrangement of atoms: Bi3IO4, KCu4Se3, RbCu4Se3